Crystal structures (computed, from a machine-learned potential, ±5 kJ/mol per atom)

Li2CoMnO4
Space group P2_1/m (No. 11), 16 atoms in the conventional cell
Cell: a = 5.114 Å, b = 2.809 Å, c = 9.484 Å, β = 97.68 °
Li ×2 at 0.8786 0.2500 0.8784; neighbours 6 O at 2.00–2.21 Å
Li ×2 at 0.6302 0.7500 0.6291; neighbours 6 O at 2.05–2.32 Å
Mn ×2 at 0.1483 0.2500 0.6299; neighbours 6 O at 1.92–2.25 Å, 2 Mn at 2.81 Å
Co ×2 at 0.3947 0.7500 0.8782; neighbours 6 O at 1.91–1.97 Å
O ×2 at 0.2839 0.2500 0.9941; neighbours 3 Co at 1.91 Å, 3 Li at 2.10–2.21 Å
O ×2 at 0.0529 0.7500 0.7537; neighbours 2 Mn at 1.93 Å, 1 Co at 1.97 Å, 3 Li at 2.11–2.32 Å
O ×2 at 0.7546 0.2500 0.4913; neighbours 3 Mn at 1.92–2.25 Å, 3 Li at 2.08–2.14 Å
O ×2 at 0.4822 0.7500 0.2338; neighbours 2 Co at 1.92 Å, 3 Li at 2.00–2.05 Å, 1 Mn at 2.14 Å
Volume 67.5 Å³ per formula unit, formation energy -1514 kJ/mol

---

MoO3
Space group P1 (No. 1), 100 atoms in the conventional cell
Cell: a = 10.141 Å, b = 11.947 Å, c = 12.882 Å, α = 89.04 °, β = 88.47 °, γ = 83.65 °
Mo: neighbours 4 to 6 O at 1.66–2.73 Å
O: neighbours 0 to 3 Mo at 1.66–2.73 Å, 0 to 1 O at 1.29 Å
Volume 62.0 Å³ per formula unit, formation energy -689 kJ/mol

---

CaLaCrFeO6
Space group Pc (No. 7), 20 atoms in the conventional cell
Cell: a = 5.430 Å, b = 5.441 Å, c = 9.329 Å, β = 125.41 °
Ca ×2 at 0.2414 0.2123 0.7500; neighbours 10 O at 2.37–3.08 Å
La ×2 at 0.7571 0.7240 0.7511; neighbours 12 O at 2.41–3.15 Å
Cr ×2 at 0.5015 0.2493 0.5013; neighbours 6 O at 1.88–1.95 Å
Fe ×2 at 0.0010 0.2513 0.0001; neighbours 6 O at 1.97–2.02 Å
O ×2 at 0.6676 0.7402 0.2421; neighbours 1 Cr at 1.88 Å, 1 Fe at 2.01 Å, 2 Ca at 2.37–3.08 Å, 2 La at 2.56–2.95 Å
O ×2 at 0.8240 0.5370 0.0405; neighbours 1 Cr at 1.95 Å, 1 Fe at 1.98 Å, 1 Ca at 2.38 Å, 2 La at 2.62–2.70 Å
O ×2 at 0.2552 0.5265 0.4612; neighbours 1 Cr at 1.90 Å, 1 Fe at 2.02 Å, 1 Ca at 2.39 Å, 2 La at 2.62–2.71 Å
O ×2 at 0.3204 0.2361 0.2568; neighbours 1 Cr at 1.89 Å, 1 Fe at 1.98 Å, 2 La at 2.41–3.04 Å, 2 Ca at 2.47–3.03 Å
O ×2 at 0.1871 0.0301 0.4646; neighbours 1 Cr at 1.94 Å, 1 Fe at 1.97 Å, 2 La at 2.41–3.15 Å, 2 Ca at 2.55–2.69 Å
O ×2 at 0.7449 0.0221 0.0323; neighbours 1 Cr at 1.89 Å, 1 Fe at 2.02 Å, 2 La at 2.43–3.12 Å, 2 Ca at 2.58–2.67 Å
Volume 112.3 Å³ per formula unit, formation energy -2638 kJ/mol

---

PdZr2H3
Space group Immm (No. 71), 12 atoms in the conventional cell
Cell: a = 3.285 Å, b = 3.750 Å, c = 10.599 Å
Zr ×4 at 0.5000 0.0000 0.1488; neighbours 6 H at 2.03–2.28 Å
H ×2 at 0.0000 0.0000 0.0000; neighbours 2 Pd at 1.88 Å, 4 Zr at 2.28 Å
H ×4 at 0.5000 0.5000 0.2389; neighbours 4 Zr at 2.03–2.10 Å
Pd ×2 at 0.5000 0.0000 0.5000; neighbours 2 H at 1.88 Å
Volume 65.3 Å³ per formula unit, formation energy -299 kJ/mol

---

Mn3O4F2
Space group P-1 (No. 2), 18 atoms in the conventional cell
Cell: a = 5.372 Å, b = 5.396 Å, c = 7.042 Å, α = 74.32 °, β = 72.38 °, γ = 72.76 °
Mn ×1 at 0.0000 0.0000 0.0000; neighbours 4 O at 1.93–1.94 Å, 2 F at 2.20 Å
Mn ×2 at 0.3555 0.2933 0.1601; neighbours 4 O at 1.89–2.03 Å, 2 F at 2.02–2.10 Å
Mn ×1 at 0.0000 0.0000 0.5000; neighbours 4 O at 1.91–1.97 Å, 2 F at 2.05 Å
Mn ×2 at 0.3548 0.3549 0.6724; neighbours 4 O at 1.79–1.90 Å, 2 F at 1.95–1.96 Å, 1 Mn at 2.81 Å
O ×2 at 0.6874 0.3057 0.5007; neighbours 3 Mn at 1.82–1.97 Å
O ×2 at 0.1073 0.0846 0.2104; neighbours 3 Mn at 1.89–1.94 Å
O ×2 at 0.4361 0.4634 0.8596; neighbours 3 Mn at 1.79–2.03 Å
O ×2 at 0.6464 0.9897 0.1714; neighbours 3 Mn at 1.89–1.93 Å
F ×2 at 0.0254 0.5948 0.1805; neighbours 3 Mn at 1.96–2.20 Å
F ×2 at 0.7650 0.7517 0.5219; neighbours 3 Mn at 1.95–2.10 Å
Volume 91.1 Å³ per formula unit, formation energy -1866 kJ/mol

---

Se
Space group R-3 (No. 148), 18 atoms in the conventional cell
Cell: a = 11.247 Å, c = 4.361 Å
Se ×18 at 0.9580 0.7962 0.8764; neighbours 2 Se at 2.36 Å
Volume 26.5 Å³ per formula unit, formation energy 1 kJ/mol
Same arrangement of atoms: S